Crystal structures (calculated, ±0.05 eV/atom)

TaIr3
Space group Pm-3m (No. 221), 4 atoms in the conventional cell
Cell: a = 3.881 Å
Ta ×1 at 0.0000 0.0000 0.0000; neighbours 12 Ir at 2.74 Å, 6 Ta at 3.88 Å
Ir ×3 at 0.5000 0.5000 0.0000; neighbours 8 Ir at 2.74 Å, 4 Ta at 2.74 Å
Volume 58.4 Å³ per formula unit, formation energy -0.708 eV/atom
Same arrangement of atoms: ErTl3, ThBi3, AcEr3, TbRu3

LiGaO10
Space group Cc (No. 9), 96 atoms in the conventional cell
Cell: a = 8.853 Å, b = 5.953 Å, c = 27.084 Å, β = 96.92 °
Li ×4 at 0.8052 0.6032 0.5823; neighbours 5 O at 1.94–2.15 Å
Li ×4 at 0.4348 0.0569 0.3262; neighbours 5 O at 1.75–2.34 Å
Ga ×4 at 0.4961 0.4955 0.5348; neighbours 4 O at 1.86–1.90 Å
Ga ×4 at 0.5754 0.5007 0.8547; neighbours 5 O at 1.68–2.22 Å
O ×4 at 0.5716 0.0490 0.4391; neighbours 1 O at 1.20 Å
O ×4 at 0.6583 0.1860 0.4592; neighbours 1 O at 1.20 Å
O ×4 at 0.8881 0.2142 0.3991; neighbours 2 O at 1.31–1.39 Å
O ×4 at 0.7245 0.2714 0.8179; neighbours 1 O at 1.36 Å, 1 Li at 2.11 Å, 1 Ga at 2.22 Å
O ×4 at 0.8731 0.6129 0.7483; neighbours 1 O at 1.20 Å, 1 Li at 2.34 Å
O ×4 at 0.0899 0.2601 0.8309; neighbours 1 Ga at 1.68 Å, 1 Li at 1.75 Å
O ×4 at 0.1539 0.1972 0.5255; neighbours 1 O at 1.45 Å, 1 Ga at 1.88 Å, 1 Li at 2.00 Å
O ×4 at 0.4063 0.2188 0.5186; neighbours 1 O at 1.44 Å, 1 Ga at 1.86 Å, 1 Li at 2.15 Å
O ×4 at 0.8517 0.2156 0.5476; neighbours 1 O at 1.34 Å, 1 Ga at 1.89 Å
O ×4 at 0.7600 0.7060 0.4888; neighbours 2 O at 1.44 Å
O ×4 at 0.2605 0.1695 0.3664; neighbours 1 O at 1.36 Å, 1 Ga at 1.92 Å, 1 Li at 2.10 Å
O ×4 at 0.9695 0.0523 0.4215; neighbours 1 O at 1.31 Å, 1 Ga at 2.16 Å
O ×4 at 0.9341 0.2440 0.3524; neighbours 1 O at 1.39 Å, 1 Ga at 1.92 Å, 1 Li at 1.99 Å
O ×4 at 0.6900 0.0434 0.7114; neighbours 1 O at 1.21 Å
O ×4 at 0.5243 0.4302 0.6393; neighbours 2 O at 1.27–1.45 Å
O ×4 at 0.6081 0.4138 0.5967; neighbours 1 O at 1.45 Å, 1 Ga at 1.90 Å, 1 Li at 2.15 Å
O ×4 at 0.3948 0.3353 0.6328; neighbours 1 O at 1.27 Å, 1 Li at 2.04 Å
O ×4 at 0.9276 0.3316 0.5851; neighbours 1 O at 1.34 Å, 1 Li at 1.94 Å
O ×4 at 0.1068 0.4398 0.6810; neighbours 1 O at 1.21 Å
O ×4 at 0.7837 0.5263 0.7170; neighbours 1 O at 1.20 Å
Volume 177.1 Å³ per formula unit, formation energy -0.366 eV/atom

MgCoWS4
Space group Imm2 (No. 44), 28 atoms in the conventional cell
Cell: a = 6.719 Å, b = 7.167 Å, c = 10.319 Å
Mg ×2 at 0.0000 0.0000 0.1143; neighbours 4 S at 2.35–2.42 Å
Mg ×2 at 0.0000 0.5000 0.8585; neighbours 4 S at 2.40–2.44 Å
Co ×4 at 0.5000 0.7379 0.0051; neighbours 6 S at 2.30–2.37 Å
W ×4 at 0.7965 0.5000 0.2458; neighbours 6 S at 2.36–2.54 Å, 1 W at 2.73 Å
S ×4 at 0.0000 0.7636 0.2811; neighbours 1 Co at 2.31 Å, 2 W at 2.36 Å, 1 Mg at 2.42 Å
S ×4 at 0.2706 0.5000 0.0158; neighbours 2 Co at 2.30 Å, 1 W at 2.42 Å, 1 Mg at 2.44 Å
S ×4 at 0.5000 0.7185 0.2317; neighbours 1 Co at 2.34 Å, 1 Mg at 2.40 Å, 2 W at 2.54 Å
S ×4 at 0.2873 0.0000 0.9840; neighbours 1 Mg at 2.35 Å, 2 Co at 2.37 Å, 1 W at 2.46 Å
Volume 124.2 Å³ per formula unit, formation energy -0.737 eV/atom

ErBi
Space group Fm-3m (No. 225), 8 atoms in the conventional cell
Cell: a = 6.194 Å
Er ×4 at 0.0000 0.0000 0.0000; neighbours 6 Bi at 3.10 Å, 12 Er at 4.38 Å
Bi ×4 at 0.5000 0.5000 0.5000; neighbours 6 Er at 3.10 Å
Volume 59.4 Å³ per formula unit, formation energy -1.080 eV/atom
Same arrangement of atoms: DySb, PuC, YZn, NpTe